# Na19Zr11S30 polymorphs (calculated, from a machine-learned potential, ±40 kJ/mol)

A) P-1, 1218.9 Å³ per formula unit, energy above the lowest 0.0 kJ/mol
   Na: 6 S at 2.71–2.94 Å
   Zr: 6 S at 2.55–2.64 Å
   S: 2 to 3 Zr at 2.55–2.64 Å, 3 to 4 Na at 2.71–2.94 Å

B) C2/m, 1219.3 Å³ per formula unit, energy above the lowest 19.3 kJ/mol
   Na: 6 S at 2.71–2.93 Å
   Zr: 6 S at 2.56–2.65 Å
   S: 2 to 3 Zr at 2.56–2.65 Å, 3 to 4 Na at 2.71–2.93 Å

* * *

# Na21ZnS10Cl3O40 polymorphs (±12 kcal/mol)

a) Cc, 984.9 Å³ per formula unit, relative energy 0.0 kcal/mol; a = 15.786 Å, b = 22.378 Å, c = 13.650 Å, β = 125.2 °
   Na: 5 to 7 O at 2.23–3.00 Å, 0 to 1 Cl at 2.66–2.80 Å
   Zn: 4 O at 1.95–1.98 Å
   S: 4 O at 1.46–1.52 Å
   Cl: 6 Na at 2.66–2.80 Å
   O: 1 S at 1.46–1.52 Å, 1 to 4 Na at 2.23–3.00 Å, 0 to 1 Zn at 1.95–1.98 Å
b) P1, 1072.5 Å³ per formula unit, relative energy 94.6 kcal/mol; a = 13.308 Å, b = 14.031 Å, c = 14.309 Å, α = 110.3 °, β = 106.8 °, γ = 107.5 °
   Na: 3 to 7 O at 2.18–2.98 Å, 0 to 1 Cl at 2.56–3.42 Å
   Zn: 4 to 5 O at 1.94–2.19 Å
   S: 4 O at 1.45–1.51 Å
   Cl: 4 to 6 Na at 2.56–3.42 Å
   O: 1 S at 1.45–1.51 Å, 1 to 5 Na at 2.18–2.98 Å, 0 to 1 Zn at 1.94–2.19 Å

* * *

# Na2Al2H4Si3O12 polymorphs (±15 kJ/mol)

a) Fdd2, 277.1 Å³ per formula unit, energy above the lowest 0.0 kJ/mol; a = 18.208 Å, b = 18.545 Å, c = 6.566 Å
   Na: 6 O at 2.35–2.58 Å
   Al: 4 O at 1.74 Å
   Si: 4 O at 1.60–1.64 Å
   H: 1 O at 0.97 Å
   O: 0 to 2 Si at 1.60–1.64 Å, 0 to 1 Al at 1.74 Å, 0 to 2 Na at 2.35–2.58 Å, 0 to 2 H at 0.97 Å
b) P1, 291.4 Å³ per formula unit, energy above the lowest 1647.2 kJ/mol; a = 8.897 Å, b = 9.493 Å, c = 15.643 Å, α = 84.7 °, β = 86.4 °, γ = 62.4 °
   Na: 0 to 1 H at 2.29–2.43 Å, 4 to 7 O at 2.19–3.05 Å
   Al: 3 to 5 O at 1.70–2.01 Å, 0 to 1 H at 1.59 Å
   Si: 1 to 4 O at 1.55–1.77 Å, 0 to 1 Si at 2.30–2.35 Å, 0 to 2 H at 1.45–1.51 Å
   H: 0 to 1 Si at 1.45–1.51 Å, 0 to 1 O at 0.96–1.01 Å, 0 to 2 Na at 2.29–2.43 Å, 0 to 1 Al at 1.59 Å
   O: 0 to 2 Si at 1.55–1.77 Å, 0 to 3 Al at 1.70–2.01 Å, 0 to 2 Na at 2.19–3.05 Å, 0 to 2 O at 1.41–1.57 Å, 0 to 1 H at 0.96–1.01 Å
c) Fdd2, 277.3 Å³ per formula unit, energy above the lowest 1024.7 kJ/mol; a = 18.249 Å, b = 18.407 Å, c = 6.605 Å
   Na: 2 H at 2.38–2.40 Å, 6 O at 2.39–2.87 Å
   Al: 5 O at 1.75–1.90 Å
   Si: 4 O at 1.59–1.70 Å
   H: 1 H at 0.74 Å, 1 Na at 2.38–2.40 Å
   O: 0 to 2 Si at 1.59–1.70 Å, 0 to 1 Al at 1.75–1.90 Å, 0 to 2 Na at 2.39–2.87 Å, 0 to 1 O at 1.52 Å
d) P1, 287.9 Å³ per formula unit, energy above the lowest 1672.2 kJ/mol; a = 8.623 Å, b = 9.615 Å, c = 15.510 Å, α = 91.2 °, β = 96.1 °, γ = 115.4 °
   Na: 4 to 7 O at 2.22–3.05 Å, 0 to 2 H at 2.32–2.42 Å
   Al: 4 to 5 O at 1.72–2.04 Å, 0 to 1 H at 1.68–1.75 Å
   Si: 1 to 4 O at 1.56–1.79 Å, 0 to 1 Si at 2.29–2.34 Å, 0 to 2 H at 1.45–1.51 Å
   H: 0 to 1 Si at 1.45–1.51 Å, 0 to 1 Na at 2.32–2.42 Å, 0 to 1 O at 0.96–1.02 Å, 0 to 2 Al at 1.68–1.75 Å
   O: 0 to 2 Si at 1.56–1.79 Å, 0 to 3 Al at 1.72–2.04 Å, 0 to 3 Na at 2.22–3.05 Å, 0 to 2 O at 1.42–1.55 Å, 0 to 1 H at 0.96–1.02 Å
e) P1, 277.4 Å³ per formula unit, energy above the lowest 21.6 kJ/mol; a = 9.703 Å, b = 9.822 Å, c = 13.125 Å, α = 70.5 °, β = 70.2 °, γ = 83.5 °
   Na: 6 O at 2.25–2.71 Å
   Al: 4 O at 1.71–1.78 Å
   Si: 4 O at 1.59–1.65 Å
   H: 1 O at 0.96 Å
   O: 0 to 2 Si at 1.59–1.65 Å, 0 to 2 Al at 1.71–1.78 Å, 0 to 2 Na at 2.25–2.71 Å, 0 to 2 H at 0.96 Å
f) P1, 273.9 Å³ per formula unit, energy above the lowest 1458.3 kJ/mol; a = 7.892 Å, b = 8.371 Å, c = 8.966 Å, α = 107.2 °, β = 100.7 °, γ = 96.1 °
   Na: 5 to 6 O at 2.25–3.04 Å
   Al: 4 to 5 O at 1.70–2.09 Å
   Si: 1 to 5 O at 1.58–1.82 Å, 0 to 1 Si at 2.33 Å, 0 to 1 H at 1.45–1.48 Å
   H: 0 to 1 Si at 1.45–1.48 Å, 0 to 1 O at 0.96–1.05 Å
   O: 0 to 2 Si at 1.58–1.82 Å, 0 to 3 Al at 1.70–2.09 Å, 0 to 2 Na at 2.25–3.04 Å, 0 to 1 H at 0.96–1.05 Å, 0 to 1 O at 1.46–1.49 Å
g) Cc, 277.6 Å³ per formula unit, energy above the lowest 35.6 kJ/mol; a = 6.552 Å, b = 18.398 Å, c = 9.775 Å, β = 109.6 °
   Na: 6 O at 2.28–2.60 Å
   Al: 4 O at 1.70–1.77 Å
   Si: 4 O at 1.60–1.65 Å
   H: 1 O at 0.97 Å
   O: 0 to 2 Si at 1.60–1.65 Å, 0 to 2 Al at 1.70–1.77 Å, 0 to 2 Na at 2.28–2.60 Å, 0 to 2 H at 0.97 Å
h) P1, 279.7 Å³ per formula unit, energy above the lowest 1449.3 kJ/mol; a = 8.010 Å, b = 8.298 Å, c = 9.096 Å, α = 107.2 °, β = 100.7 °, γ = 96.0 °
   Na: 5 to 6 O at 2.24–3.02 Å, 0 to 1 H at 2.46 Å
   Al: 4 to 5 O at 1.69–2.11 Å
   Si: 1 to 5 O at 1.59–1.83 Å, 0 to 1 Si at 2.33 Å, 0 to 1 H at 1.46–1.48 Å
   H: 0 to 1 Si at 1.46–1.48 Å, 0 to 1 O at 0.96–1.00 Å, 0 to 1 Na at 2.46 Å
   O: 0 to 2 Si at 1.59–1.83 Å, 0 to 3 Al at 1.69–2.11 Å, 0 to 2 Na at 2.24–3.02 Å, 0 to 1 H at 0.96–1.00 Å, 0 to 1 O at 1.48–1.49 Å

* * *

# Na2Al2Si3O10 polymorphs (±7 meV/atom)

a) C2, 209.5 Å³ per formula unit, relative energy 0 meV/atom
   Na: 5 O at 2.35–2.75 Å
   Al: 4 O at 1.72–1.77 Å
   Si: 4 O at 1.59–1.66 Å
   O: 1 to 2 Si at 1.59–1.66 Å, 0 to 1 Al at 1.72–1.77 Å, 0 to 2 Na at 2.35–2.75 Å
b) Fdd2, 257.0 Å³ per formula unit, relative energy 5 meV/atom
   Na: 4 O at 2.32–2.47 Å
   Al: 4 O at 1.72–1.76 Å
   Si: 4 O at 1.60–1.63 Å
   O: 1 to 2 Si at 1.60–1.63 Å, 0 to 1 Al at 1.72–1.76 Å, 0 to 2 Na at 2.32–2.47 Å